Crystal structure (computed, from a machine-learned potential, ±0.03 eV per atom)

### Pb4In9S17
Space group Pbam (No. 55), 60 atoms in the conventional cell
Cell: a = 15.297 Å, b = 22.537 Å, c = 3.815 Å
In ×4 at 0.0619 0.8623 0.0000; neighbours 6 S at 2.57–2.67 Å
In ×4 at 0.2683 0.6078 0.0000; neighbours 6 S at 2.59–2.76 Å
In ×4 at 0.1625 0.7362 0.5000; neighbours 6 S at 2.52–2.79 Å
In ×2 at 0.5000 0.5000 0.5000; neighbours 6 S at 2.56–2.65 Å
In ×4 at 0.0483 0.5775 0.5000; neighbours 6 S at 2.61–2.72 Å
Pb ×4 at 0.2883 0.9345 0.0000; neighbours 8 S at 2.87–3.56 Å
Pb ×4 at 0.3980 0.7795 0.0000; neighbours 8 S at 2.83–3.45 Å
S ×4 at 0.0695 0.0664 0.0000; neighbours 4 In at 2.57–2.65 Å
S ×2 at 0.5000 0.0000 0.0000; neighbours 4 In at 2.69 Å, 2 Pb at 3.56 Å
S ×4 at 0.2104 0.5388 0.5000; neighbours 3 In at 2.62 Å, 2 Pb at 3.03 Å
S ×4 at 0.0169 0.7889 0.5000; neighbours 3 In at 2.52–2.62 Å, 2 Pb at 3.05 Å
S ×4 at 0.3056 0.6810 0.5000; neighbours 3 In at 2.52–2.59 Å, 2 Pb at 3.25 Å
S ×4 at 0.1021 0.6555 0.0000; neighbours 5 In at 2.72–2.79 Å, 1 Pb at 3.45 Å
S ×4 at 0.2142 0.8045 0.0000; neighbours 3 In at 2.57–2.67 Å, 2 Pb at 2.87–3.14 Å
S ×4 at 0.1290 0.9277 0.5000; neighbours 3 In at 2.56–2.62 Å, 2 Pb at 3.10 Å
S ×4 at 0.1055 0.3719 0.5000; neighbours 1 In at 2.61 Å, 4 Pb at 2.83–2.87 Å
Volume 657.6 Å³ per formula unit, formation energy -20.14 eV per formula unit